## Reaction energies between solids at 0 K (calculated)

4 CsBr + HfO2 → 2 Cs2O + HfBr4   1335 ± 18 kJ/mol
Ga2Se3 + 2 ScN → 2 GaN + Sc2Se3   -32 ± 30 kJ/mol


## Cs2RInBr6 (Fm-3m), R = Li, Na and Rb (±0.7 kcal/mol per atom)

{"compound": "Cs2LiInBr6", "a (Å)": "10.745", "R–Br distance (Å)": "2.72", "formation energy from the elements (kcal/mol)": "-376"}
{"compound": "Cs2NaInBr6", "a (Å)": "10.983", "R–Br distance (Å)": "2.85", "formation energy from the elements (kcal/mol)": "-379"}
{"compound": "Cs2RbInBr6", "a (Å)": "11.567", "R–Br distance (Å)": "3.14", "formation energy from the elements (kcal/mol)": "-378"}


## Lowest-energy products of mixtures of solids, 0 K

CsBr + Ga: no products of lower energy found
PdO + OsO2: no products of lower energy found
MoCl6 + BaCl2: no products of lower energy found
FeSe + 2 Na = Fe + Na2Se   -74 ± 4 kcal/mol


## Cs2TSbBr6 (Fm-3m), T = Li, Na and K (±0.03 eV/atom)

| compound | a (Å) | T–Br distance (Å) | energy of formation (eV/atom) |
| --- | --- | --- | --- |
| Cs2LiSbBr6 | 10.918 | 2.69 | -1.481 |
| Cs2NaSbBr6 | 11.196 | 2.84 | -1.483 |
| Cs2KSbBr6 | 11.606 | 3.04 | -1.487 |